# Relaxed crystal structures (computed, ±5 kJ/mol per atom)

### Ti3H2O7
Space group P-1 (No. 2), 24 atoms in the conventional cell
Cell: a = 3.720 Å, b = 8.995 Å, c = 9.168 Å, α = 119.37 °, β = 101.44 °, γ = 90.06 °
Ti ×2 at 0.6838 0.1813 0.3644; neighbours 6 O at 1.81–2.17 Å
Ti ×2 at 0.6767 0.8455 0.3574; neighbours 6 O at 1.81–2.18 Å
Ti ×2 at 0.6838 0.5096 0.3564; neighbours 6 O at 1.82–2.19 Å
H ×2 at 0.1910 0.4088 0.0012; neighbours 1 O at 0.97 Å
H ×2 at 0.1296 0.2410 0.9992; neighbours 1 O at 0.96 Å
O ×2 at 0.6136 0.2759 0.2278; neighbours 2 Ti at 1.81 Å
O ×2 at 0.6200 0.9495 0.2278; neighbours 2 Ti at 1.81 Å
O ×2 at 0.6159 0.6131 0.2272; neighbours 2 Ti at 1.81 Å
O ×2 at 0.0047 0.3369 0.0051; neighbours 2 H at 0.96 Å
O ×2 at 0.7807 0.4490 0.5636; neighbours 4 Ti at 1.95–2.19 Å
O ×2 at 0.7824 0.1129 0.5639; neighbours 4 Ti at 1.95–2.18 Å
O ×2 at 0.7793 0.7787 0.5591; neighbours 4 Ti at 1.95–2.18 Å
Volume 130.2 Å³ per formula unit, formation energy -3070 kJ/mol

---

### Mg7Cu17O24
Space group Pm (No. 6), 48 atoms in the conventional cell
Cell: a = 6.337 Å, b = 7.950 Å, c = 9.307 Å, β = 90.65 °
Mg ×2 at 0.1821 0.7505 0.2496; neighbours 6 O at 2.00–2.17 Å
Mg ×2 at 0.6823 0.7497 0.2501; neighbours 6 O at 2.00–2.18 Å
Mg ×1 at 0.3171 0.0000 0.7515; neighbours 6 O at 2.01–2.17 Å
Mg ×1 at 0.8175 0.0000 0.7516; neighbours 6 O at 2.05–2.16 Å
Mg ×1 at 0.3174 0.5000 0.7494; neighbours 6 O at 2.01–2.20 Å
Cu ×2 at 0.0926 0.7496 0.5847; neighbours 4 O at 1.92–2.01 Å
Cu ×2 at 0.5909 0.7499 0.5872; neighbours 4 O at 1.92–2.00 Å
Cu ×2 at 0.0860 0.7496 0.9125; neighbours 5 O at 1.93–2.46 Å
Cu ×2 at 0.5852 0.7474 0.9155; neighbours 4 O at 1.94–2.01 Å
Cu ×1 at 0.4118 0.0000 0.0871; neighbours 4 O at 1.93–1.99 Å
Cu ×1 at 0.9102 0.0000 0.0855; neighbours 4 O at 1.92–2.00 Å
Cu ×1 at 0.4143 0.0000 0.4139; neighbours 4 O at 1.92–1.99 Å
Cu ×1 at 0.9128 0.0000 0.4132; neighbours 4 O at 1.92–1.99 Å
Cu ×1 at 0.4045 0.5000 0.0904; neighbours 4 O at 1.89–2.00 Å
Cu ×1 at 0.9051 0.5000 0.0829; neighbours 4 O at 1.93–1.99 Å
Cu ×1 at 0.4093 0.5000 0.4171; neighbours 4 O at 1.93–2.00 Å
Cu ×1 at 0.9183 0.5000 0.4093; neighbours 5 O at 1.92–2.44 Å
Cu ×1 at 0.8156 0.5000 0.7484; neighbours 6 O at 1.96–2.40 Å
O ×2 at 0.9349 0.7494 0.0931; neighbours 3 Cu at 1.94–2.00 Å, 2 Mg at 2.13–2.18 Å
O ×2 at 0.9383 0.7508 0.4040; neighbours 3 Cu at 1.94–2.00 Å, 2 Mg at 2.12–2.15 Å
O ×2 at 0.4337 0.7510 0.0959; neighbours 3 Cu at 1.94–2.00 Å, 2 Mg at 2.12–2.15 Å
O ×2 at 0.4400 0.7504 0.4056; neighbours 3 Cu at 1.93–2.00 Å, 2 Mg at 2.12–2.17 Å
O ×2 at 0.2738 0.7501 0.7512; neighbours 2 Cu at 1.92 Å, 2 Mg at 2.01 Å
O ×2 at 0.7741 0.7446 0.7531; neighbours 4 Cu at 1.92–2.46 Å, 1 Mg at 2.05 Å
O ×1 at 0.2264 0.0000 0.2502; neighbours 2 Cu at 1.92 Å, 2 Mg at 2.00 Å
O ×1 at 0.7264 0.0000 0.2488; neighbours 2 Cu at 1.92 Å, 2 Mg at 2.01 Å
O ×1 at 0.0590 0.0000 0.5974; neighbours 3 Cu at 1.94–2.01 Å, 2 Mg at 2.11–2.16 Å
O ×1 at 0.5641 0.0000 0.5979; neighbours 3 Cu at 1.95–2.00 Å, 2 Mg at 2.13 Å
O ×1 at 0.0631 0.0000 0.9059; neighbours 3 Cu at 1.94–2.00 Å, 2 Mg at 2.11–2.17 Å
O ×1 at 0.5660 0.0000 0.9061; neighbours 3 Cu at 1.96–2.01 Å, 2 Mg at 2.12–2.16 Å
O ×1 at 0.2232 0.5000 0.2521; neighbours 3 Cu at 1.90–2.44 Å, 2 Mg at 2.01 Å
O ×1 at 0.7256 0.5000 0.2486; neighbours 2 Cu at 1.92 Å, 2 Mg at 2.00 Å
O ×1 at 0.0967 0.5000 0.5784; neighbours 4 Cu at 1.93–2.40 Å, 1 Mg at 2.11 Å
O ×1 at 0.5708 0.5000 0.5980; neighbours 4 Cu at 1.96–2.08 Å, 1 Mg at 2.15 Å
O ×1 at 0.0519 0.5000 0.8993; neighbours 4 Cu at 1.95–2.04 Å, 1 Mg at 2.20 Å
O ×1 at 0.5452 0.5000 0.9122; neighbours 4 Cu at 1.89–2.31 Å, 1 Mg at 2.08 Å
Volume 468.9 Å³ per formula unit, formation energy -6749 kJ/mol

---

### Li3FeCPO7
Space group P1 (No. 1), 26 atoms in the conventional cell
Cell: a = 4.847 Å, b = 6.366 Å, c = 8.734 Å, α = 98.61 °, β = 92.61 °, γ = 91.16 °
Li ×1 at 0.8580 0.5439 0.7574; neighbours 4 O at 1.91–2.18 Å
Li ×1 at 0.4719 0.9006 0.5900; neighbours 4 O at 1.88–2.02 Å
Li ×1 at 0.4969 0.6742 0.9834; neighbours 4 O at 1.91–2.02 Å
Li ×1 at 0.5217 0.2013 0.8912; neighbours 4 O at 2.00–2.12 Å
Li ×1 at 0.0705 0.2293 0.4473; neighbours 4 O at 1.95–2.05 Å
Li ×1 at 0.0350 0.8178 0.3850; neighbours 4 O at 1.88–2.04 Å
Fe ×1 at 0.5103 0.5222 0.3290; neighbours 5 O at 1.98–2.17 Å
Fe ×1 at 0.0166 0.9953 0.0429; neighbours 5 O at 2.02–2.15 Å
P ×1 at 0.5469 0.0161 0.2671; neighbours 4 O at 1.53 Å
P ×1 at 0.0088 0.4966 0.1006; neighbours 4 O at 1.52–1.56 Å
C ×1 at 0.0010 0.0055 0.7136; neighbours 3 O at 1.27–1.29 Å
C ×1 at 0.3852 0.5068 0.6613; neighbours 3 O at 1.27–1.30 Å
O ×1 at 0.1784 0.9901 0.8258; neighbours 1 C at 1.29 Å, 1 Fe at 2.08 Å, 1 Li at 2.12 Å
O ×1 at 0.5626 0.5899 0.5796; neighbours 1 C at 1.30 Å, 2 Li at 2.02–2.12 Å, 1 Fe at 2.17 Å
O ×1 at 0.7458 0.0251 0.7369; neighbours 1 C at 1.27 Å, 2 Li at 1.88–2.00 Å
O ×1 at 0.1357 0.4701 0.6122; neighbours 1 C at 1.27 Å, 2 Li at 1.91–1.95 Å
O ×1 at 0.4728 0.4684 0.7951; neighbours 1 C at 1.28 Å, 3 Li at 1.94–2.02 Å
O ×1 at 0.0922 0.9947 0.5765; neighbours 1 C at 1.29 Å, 3 Li at 1.88–2.00 Å
O ×1 at 0.3248 0.4885 0.1048; neighbours 1 P at 1.53 Å, 1 Li at 1.91 Å, 1 Fe at 2.10 Å
O ×1 at 0.8646 0.0285 0.2720; neighbours 1 P at 1.54 Å, 2 Li at 1.96–2.05 Å, 1 Fe at 2.15 Å
O ×1 at 0.9211 0.5498 0.2698; neighbours 1 P at 1.55 Å, 1 Li at 1.90 Å, 1 Fe at 2.09 Å
O ×1 at 0.4390 0.9661 0.0971; neighbours 1 P at 1.54 Å, 1 Li at 2.00 Å, 1 Fe at 2.10 Å
O ×1 at 0.9134 0.6710 0.0034; neighbours 1 P at 1.56 Å, 2 Li at 2.02–2.18 Å, 1 Fe at 2.09 Å
O ×1 at 0.8749 0.2864 0.0229; neighbours 1 P at 1.52 Å, 1 Fe at 2.02 Å, 1 Li at 2.04 Å
O ×1 at 0.4498 0.8398 0.3575; neighbours 1 P at 1.54 Å, 2 Li at 2.01–2.04 Å, 1 Fe at 2.03 Å
O ×1 at 0.4321 0.2220 0.3507; neighbours 1 P at 1.53 Å, 1 Li at 1.98 Å, 1 Fe at 1.98 Å
Volume 133.0 Å³ per formula unit, formation energy -2788 kJ/mol

---

### LiMg14V
Space group P-6m2 (No. 187), 16 atoms in the conventional cell
Cell: a = 6.320 Å, c = 10.086 Å
Li ×1 at 0.6667 0.3333 0.5000; neighbours 12 Mg at 3.12–3.16 Å
Mg ×3 at 0.6674 0.8337 0.0000; neighbours 10 Mg at 3.09–3.17 Å, 2 V at 3.16 Å
Mg ×3 at 0.6688 0.8344 0.5000; neighbours 10 Mg at 3.11–3.18 Å, 2 Li at 3.16 Å
Mg ×6 at 0.8292 0.1708 0.2453; neighbours 1 V at 3.05 Å, 10 Mg at 3.08–3.24 Å, 1 Li at 3.12 Å
Mg ×2 at 0.3333 0.6667 0.2514; neighbours 12 Mg at 3.11–3.16 Å
V ×1 at 0.6667 0.3333 0.0000; neighbours 12 Mg at 3.05–3.16 Å
Volume 348.8 Å³ per formula unit, formation energy 110 kJ/mol
Same arrangement of atoms: LiMg14Fe, Mg14GaSn, Mg14CdGa, Mg14TiCd

---

### BaSrTa2O7
Space group Immm (No. 71), 44 atoms in the conventional cell
Cell: a = 3.984 Å, b = 7.810 Å, c = 20.100 Å
Ba ×4 at 0.0000 0.5000 0.2380; neighbours 9 O at 2.69–3.50 Å
Sr ×2 at 0.5000 0.5000 0.5000; neighbours 12 O at 2.58–3.03 Å
Sr ×2 at 0.5000 0.0000 0.5000; neighbours 12 O at 2.55–3.01 Å
Ta ×8 at 0.5000 0.2522 0.1032; neighbours 6 O at 1.85–2.10 Å
O ×4 at 0.0000 0.0000 0.4211; neighbours 2 Ta at 2.00 Å, 2 Sr at 2.55 Å
O ×8 at 0.5000 0.2460 0.4076; neighbours 2 Ta at 2.00 Å, 2 Sr at 2.67–2.72 Å, 1 Ba at 3.50 Å
O ×8 at 0.0000 0.2023 0.3063; neighbours 1 Ta at 1.85 Å, 3 Ba at 2.69 Å
O ×4 at 0.5000 0.2109 0.0000; neighbours 2 Ta at 2.10 Å, 4 Sr at 2.58–3.01 Å
O ×4 at 0.0000 0.5000 0.3863; neighbours 2 Ta at 1.98 Å, 1 Ba at 2.98 Å, 2 Sr at 3.03 Å
Volume 156.3 Å³ per formula unit, formation energy -3566 kJ/mol

---

### Fe5V14O32
Space group P1 (No. 1), 51 atoms in the conventional cell
Cell: a = 5.664 Å, b = 5.684 Å, c = 18.726 Å, α = 89.95 °, β = 89.67 °, γ = 60.52 °
V ×1 at 0.8530 0.8502 0.8184; neighbours 6 O at 1.87–2.08 Å, 2 V at 2.52–2.55 Å
V ×1 at 0.6595 0.6806 0.1818; neighbours 6 O at 1.96–2.06 Å
V ×1 at 0.3035 0.8248 0.3291; neighbours 6 O at 1.66–2.31 Å, 1 V at 2.72 Å
V ×1 at 0.2979 0.8494 0.8183; neighbours 6 O at 1.87–2.07 Å, 2 V at 2.52–2.57 Å
V ×1 at 0.8502 0.3148 0.3129; neighbours 6 O at 1.67–2.06 Å, 1 V at 2.72 Å
V ×1 at 0.8492 0.3009 0.8181; neighbours 6 O at 1.87–2.07 Å, 2 V at 2.55–2.57 Å
V ×1 at 0.1474 0.7055 0.0680; neighbours 6 O at 1.87–2.11 Å, 2 V at 2.51–2.57 Å
V ×1 at 0.1601 0.6914 0.5667; neighbours 6 O at 1.87–2.06 Å, 2 V at 2.56–2.58 Å
V ×1 at 0.7020 0.1574 0.0681; neighbours 6 O at 1.87–2.11 Å, 2 V at 2.44–2.57 Å
V ×1 at 0.3258 0.3318 0.2221; neighbours 4 O at 1.73–1.88 Å
V ×1 at 0.7118 0.1464 0.5677; neighbours 6 O at 1.87–2.10 Å, 2 V at 2.49–2.58 Å
V ×1 at 0.3676 0.3069 0.4279; neighbours 6 O at 1.65–2.12 Å
V ×1 at 0.1358 0.1522 0.0690; neighbours 6 O at 1.88–2.11 Å, 2 V at 2.44–2.51 Å
V ×1 at 0.1522 0.1460 0.5674; neighbours 6 O at 1.87–2.09 Å, 2 V at 2.49–2.56 Å
Fe ×1 at 0.6693 0.6666 0.6803; neighbours 6 O at 1.96–2.05 Å
Fe ×1 at 0.6832 0.6596 0.4675; neighbours 4 O at 1.84–1.92 Å
Fe ×1 at 0.6644 0.6735 0.9712; neighbours 4 O at 1.88–1.89 Å
Fe ×1 at 0.3354 0.3300 0.7202; neighbours 4 O at 1.88 Å
Fe ×1 at 0.3312 0.3323 0.9314; neighbours 6 O at 1.96–2.06 Å
O ×1 at 0.8271 0.8404 0.1213; neighbours 3 V at 1.87–1.96 Å
O ×1 at 0.8381 0.8281 0.6203; neighbours 2 V at 1.87 Å, 1 Fe at 1.97 Å
O ×1 at 0.4805 0.9945 0.2451; neighbours 3 V at 1.73–2.31 Å
O ×1 at 0.5161 0.9721 0.7538; neighbours 2 Fe at 1.88–2.04 Å, 2 V at 2.07 Å
O ×1 at 0.6579 0.6609 0.3696; neighbours 1 Fe at 1.84 Å, 2 V at 1.91–2.02 Å
O ×1 at 0.6652 0.6669 0.8708; neighbours 1 Fe at 1.88 Å, 3 V at 2.06 Å
O ×1 at 0.0098 0.9879 0.5013; neighbours 3 V at 1.91 Å
O ×1 at 0.9963 0.9931 0.0010; neighbours 3 V at 1.90–1.94 Å
O ×1 at 0.9817 0.0275 0.2657; neighbours 2 V at 1.67–2.00 Å
O ×1 at 0.0012 0.0034 0.7520; neighbours 3 V at 1.92 Å
O ×1 at 0.3331 0.8356 0.1227; neighbours 3 V at 1.87–1.96 Å
O ×1 at 0.3421 0.8292 0.6206; neighbours 2 V at 1.87 Å, 1 Fe at 1.97 Å
O ×1 at 0.9793 0.5031 0.2460; neighbours 3 V at 1.76–2.00 Å
O ×1 at 0.9751 0.5149 0.7541; neighbours 2 Fe at 1.88–2.05 Å, 2 V at 2.06 Å
O ×1 at 0.4998 0.5211 0.2541; neighbours 4 V at 1.88–2.07 Å
O ×1 at 0.5129 0.5135 0.7543; neighbours 2 Fe at 1.88–2.05 Å, 2 V at 2.06 Å
O ×1 at 0.8378 0.3352 0.6227; neighbours 2 V at 1.87 Å, 1 Fe at 1.96 Å
O ×1 at 0.8219 0.3485 0.1247; neighbours 3 V at 1.87–1.96 Å
O ×1 at 0.1864 0.6582 0.3770; neighbours 2 V at 1.66–1.99 Å
O ×1 at 0.1674 0.6620 0.8729; neighbours 2 V at 1.87 Å, 1 Fe at 1.97 Å
O ×1 at 0.4857 0.4886 0.0053; neighbours 2 Fe at 1.89–2.06 Å, 2 V at 2.04 Å
O ×1 at 0.4991 0.4776 0.5042; neighbours 1 Fe at 1.92 Å, 3 V at 2.05–2.06 Å
O ×1 at 0.0229 0.4862 0.0052; neighbours 2 Fe at 1.88–2.05 Å, 2 V at 2.06–2.08 Å
O ×1 at 0.0417 0.4756 0.5025; neighbours 1 Fe at 1.89 Å, 3 V at 2.05–2.12 Å
O ×1 at 0.3288 0.3356 0.1235; neighbours 4 V at 1.85–2.11 Å
O ×1 at 0.6446 0.2014 0.3790; neighbours 2 V at 1.65–2.01 Å
O ×1 at 0.6623 0.1675 0.8720; neighbours 2 V at 1.87 Å, 1 Fe at 1.97 Å
O ×1 at 0.3406 0.3280 0.6199; neighbours 1 Fe at 1.88 Å, 3 V at 2.06 Å
O ×1 at 0.4807 0.0308 0.0048; neighbours 2 Fe at 1.88–2.03 Å, 2 V at 2.09 Å
O ×1 at 0.4947 0.0198 0.5023; neighbours 1 Fe at 1.90 Å, 3 V at 1.99–2.10 Å
O ×1 at 0.1699 0.1714 0.3721; neighbours 3 V at 1.91–1.95 Å
O ×1 at 0.1674 0.1678 0.8715; neighbours 2 V at 1.87 Å, 1 Fe at 1.96 Å
Volume 524.8 Å³ per formula unit, formation energy -11350 kJ/mol

---

### SmPdCd
Space group P-62m (No. 189), 9 atoms in the conventional cell
Cell: a = 7.557 Å, c = 3.972 Å
Sm ×3 at 0.4067 0.4067 0.0000; neighbours 5 Pd at 3.03–3.07 Å, 6 Cd at 3.25–3.34 Å, 6 Sm at 3.97 Å
Cd ×3 at 0.7470 0.7470 0.5000; neighbours 4 Pd at 2.76–2.87 Å, 6 Sm at 3.25–3.34 Å, 2 Cd at 3.31 Å
Pd ×2 at 0.6667 0.3333 0.5000; neighbours 3 Cd at 2.87 Å, 6 Sm at 3.03 Å
Pd ×1 at 0.0000 0.0000 0.0000; neighbours 6 Cd at 2.76 Å, 3 Sm at 3.07 Å
Volume 65.5 Å³ per formula unit, formation energy -210 kJ/mol
Same arrangement of atoms: MgDyAu, DyNiIn, HoIrIn, SmPdTl

---

### Hg3C
Space group Cmm2 (No. 35), 8 atoms in the conventional cell
Cell: a = 4.057 Å, b = 10.720 Å, c = 3.868 Å
Hg ×4 at 0.5000 0.3407 0.3561; neighbours 1 C at 2.30 Å, 4 Hg at 2.81–3.22 Å
Hg ×2 at 0.5000 0.0000 0.8298; neighbours 2 C at 2.09 Å, 4 Hg at 3.22 Å
C ×2 at 0.0000 0.0000 0.9576; neighbours 4 Hg at 2.09–2.30 Å
Volume 84.1 Å³ per formula unit, formation energy 381 kJ/mol